Relaxed crystal structures (calculated, machine-learned potential, ±0.05 eV/atom)

### KSnSb
Space group P6_3mc (No. 186), 6 atoms in the conventional cell
Cell: a = 4.339 Å, c = 12.970 Å
K ×2 at 0.3333 0.6667 0.9983; neighbours 4 Sb at 3.52–4.02 Å, 3 Sn at 3.61 Å, 6 K at 4.34 Å
Sn ×2 at 0.0000 0.0000 0.2978; neighbours 3 Sb at 2.88 Å, 3 K at 3.61 Å
Sb ×2 at 0.3333 0.6667 0.6884; neighbours 3 Sn at 2.88 Å, 4 K at 3.52–4.02 Å
Volume 105.7 Å³ per formula unit, formation energy -0.393 eV/atom

---

### Mg2Sb
Space group R32 (No. 155), 18 atoms in the conventional cell
Cell: a = 5.659 Å, c = 15.124 Å
Mg ×9 at 0.6667 0.9864 0.3333; neighbours 4 Sb at 3.02–3.31 Å, 8 Mg at 3.13–3.40 Å
Mg ×3 at 0.0000 0.0000 0.5000; neighbours 6 Mg at 3.13 Å, 6 Sb at 3.27 Å
Sb ×6 at 0.3333 0.6667 0.5149; neighbours 9 Mg at 3.02–3.31 Å, 3 Sb at 3.30 Å
Volume 69.9 Å³ per formula unit, formation energy -0.100 eV/atom

---

### CaFeReO6
Space group Pc (No. 7), 18 atoms in the conventional cell
Cell: a = 5.257 Å, b = 5.414 Å, c = 9.192 Å, β = 124.83 °
Ca ×2 at 0.7385 0.6920 0.7522; neighbours 10 O at 2.32–3.09 Å
Fe ×2 at 0.9868 0.2485 0.0030; neighbours 6 O at 1.91–2.06 Å
Re ×2 at 0.4984 0.7665 0.0036; neighbours 6 O at 1.81–1.95 Å
O ×2 at 0.1826 0.2325 0.2587; neighbours 1 Re at 1.89 Å, 1 Fe at 1.96 Å, 2 Ca at 2.34–2.99 Å
O ×2 at 0.8060 0.7434 0.2412; neighbours 1 Re at 1.83 Å, 1 Fe at 2.02 Å, 2 Ca at 2.39–3.09 Å
O ×2 at 0.2564 0.5453 0.0291; neighbours 1 Re at 1.86 Å, 1 Fe at 2.06 Å, 2 Ca at 2.52–2.57 Å
O ×2 at 0.7457 0.0524 0.4576; neighbours 1 Re at 1.86 Å, 1 Fe at 1.96 Å, 1 Ca at 2.32 Å
O ×2 at 0.6794 0.4777 0.9679; neighbours 1 Fe at 1.91 Å, 1 Re at 1.95 Å, 2 Ca at 2.47–2.62 Å
O ×2 at 0.3446 0.9579 0.5392; neighbours 1 Re at 1.81 Å, 1 Fe at 2.05 Å, 1 Ca at 2.36 Å
Volume 107.4 Å³ per formula unit, formation energy -1.977 eV/atom

---

### Zr2BN
Space group R-3m (No. 166), 12 atoms in the conventional cell
Cell: a = 3.316 Å, c = 16.531 Å
Zr ×6 at 0.6667 0.3333 0.0806; neighbours 3 N at 2.33 Å, 3 B at 2.38 Å
B ×3 at 0.3333 0.6667 0.1667; neighbours 6 Zr at 2.38 Å
N ×3 at 0.6667 0.3333 0.3333; neighbours 6 Zr at 2.33 Å
Volume 52.5 Å³ per formula unit, formation energy -1.242 eV/atom

---

### SbBrO2F6
Space group P2/c (No. 13), 20 atoms in the conventional cell
Cell: a = 7.194 Å, b = 5.762 Å, c = 9.992 Å, β = 133.15 °
Sb ×2 at 0.5000 0.5381 0.7500; neighbours 6 F at 1.87–1.89 Å
Br ×2 at 0.0000 0.8780 0.2500; neighbours 2 O at 1.59 Å
O ×4 at 0.8574 0.0321 0.0712; neighbours 1 Br at 1.59 Å
F ×4 at 0.7907 0.5360 0.0031; neighbours 1 Sb at 1.88 Å
F ×4 at 0.3536 0.3010 0.7838; neighbours 1 Sb at 1.89 Å
F ×4 at 0.6461 0.7642 0.7119; neighbours 1 Sb at 1.87 Å
Volume 151.1 Å³ per formula unit, formation energy -1.516 eV/atom

---

### Rb2KTlF6
Space group Fm-3m (No. 225), 40 atoms in the conventional cell
Cell: a = 9.190 Å
K ×4 at 0.0000 0.0000 0.0000; neighbours 6 F at 2.46 Å
Rb ×8 at 0.7500 0.7500 0.2500; neighbours 12 F at 3.25 Å
Tl ×4 at 0.0000 0.0000 0.5000; neighbours 6 F at 2.13 Å
F ×24 at 0.2318 0.5000 0.0000; neighbours 1 Tl at 2.13 Å, 1 K at 2.46 Å, 4 Rb at 3.25 Å
Volume 194.1 Å³ per formula unit, formation energy -2.602 eV/atom